Relaxed crystal structures (calculated, ±0.05 eV/atom)

### MgCo6O7F5
Space group P1 (No. 1), 19 atoms in the conventional cell
Cell: a = 5.567 Å, b = 5.711 Å, c = 7.436 Å, α = 109.36 °, β = 96.13 °, γ = 111.39 °
Mg ×1 at 0.6793 0.9731 0.1785; neighbours 3 F at 1.90–1.97 Å, 3 O at 1.97–2.12 Å
Co ×1 at 0.7087 0.4275 0.1285; neighbours 4 O at 1.81–1.98 Å, 1 F at 2.03 Å
Co ×1 at 0.6479 0.0017 0.6839; neighbours 3 O at 1.87–1.98 Å, 3 F at 2.06–2.09 Å
Co ×1 at 0.3005 0.9912 0.3489; neighbours 3 O at 1.83–2.07 Å, 3 F at 1.96–2.07 Å
Co ×1 at 0.2771 0.5140 0.8376; neighbours 4 O at 1.87–1.97 Å, 1 F at 2.36 Å
Co ×1 at 0.9812 0.5190 0.5180; neighbours 4 O at 1.87–1.92 Å, 2 F at 2.04–2.41 Å
Co ×1 at 0.0898 0.0305 0.9867; neighbours 3 O at 1.76–2.08 Å, 3 F at 1.96–2.17 Å
O ×1 at 0.3493 0.6966 0.6637; neighbours 3 Co at 1.87–1.92 Å
O ×1 at 0.0249 0.6856 0.3384; neighbours 3 Co at 1.83–1.92 Å
O ×1 at 0.2792 0.8308 0.0507; neighbours 3 Co at 1.94–2.07 Å, 1 Mg at 2.06 Å
O ×1 at 0.7814 0.1540 0.9749; neighbours 3 Co at 1.81–2.08 Å, 1 Mg at 2.12 Å
O ×1 at 0.9311 0.3118 0.6725; neighbours 3 Co at 1.87–1.93 Å
O ×1 at 0.6341 0.2984 0.3412; neighbours 3 Co at 1.91–2.06 Å, 1 Mg at 1.97 Å
O ×1 at 0.3433 0.3385 0.0028; neighbours 3 Co at 1.76–1.95 Å
F ×1 at 0.5759 0.8338 0.3770; neighbours 1 Mg at 1.94 Å, 2 Co at 2.07–2.09 Å
F ×1 at 0.9086 0.8242 0.7042; neighbours 3 Co at 1.96–2.07 Å
F ×1 at 0.4057 0.1868 0.6373; neighbours 3 Co at 1.96–2.36 Å
F ×1 at 0.0692 0.1671 0.2883; neighbours 1 Mg at 1.97 Å, 3 Co at 2.00–2.41 Å
F ×1 at 0.7510 0.6976 0.9991; neighbours 1 Mg at 1.90 Å, 2 Co at 2.03–2.17 Å
Volume 200.6 Å³ per formula unit, formation energy -1.633 eV/atom

### Co3Al4O12
Space group Cm (No. 8), 76 atoms in the conventional cell
Cell: a = 9.791 Å, b = 5.656 Å, c = 13.794 Å, β = 90.31 °
Al ×4 at 0.0858 0.7494 0.2094; neighbours 6 O at 1.87–1.94 Å
Al ×2 at 0.3345 0.5000 0.2090; neighbours 6 O at 1.87–1.94 Å
Al ×4 at 0.9131 0.2496 0.5370; neighbours 6 O at 1.83–1.95 Å
Al ×4 at 0.2515 0.2517 0.8756; neighbours 6 O at 1.87–1.95 Å
Al ×2 at 0.8316 0.5000 0.7075; neighbours 6 O at 1.89–1.91 Å
Co ×2 at 0.5055 0.5000 0.0026; neighbours 4 O at 1.82–1.91 Å
Co ×2 at 0.8360 0.5000 0.3275; neighbours 4 O at 1.79–1.85 Å
Co ×2 at 0.1658 0.5000 0.0465; neighbours 6 O at 1.82–2.03 Å
Co ×2 at 0.1670 0.5000 0.4228; neighbours 4 O at 1.68–1.88 Å
Co ×2 at 0.1692 0.5000 0.6670; neighbours 4 O at 1.81–1.95 Å
Co ×2 at 0.4937 0.5000 0.7467; neighbours 4 O at 1.80–1.92 Å
O ×4 at 0.2400 0.7153 0.1309; neighbours 1 Co at 1.83 Å, 2 Al at 1.87 Å
O ×2 at 0.1694 0.5000 0.2863; neighbours 1 Co at 1.88 Å, 3 Al at 1.94 Å
O ×2 at 0.0237 0.5000 0.1312; neighbours 1 Co at 1.82 Å, 2 Al at 1.88 Å
O ×4 at 0.9203 0.2452 0.2792; neighbours 1 Co at 1.79 Å, 2 Al at 1.89 Å
O ×4 at 0.0791 0.2658 0.4649; neighbours 1 Co at 1.68 Å, 1 Al at 1.91 Å
O ×2 at 0.6644 0.5000 0.2803; neighbours 1 Co at 1.80 Å, 2 Al at 1.88 Å
O ×2 at 0.4890 0.5000 0.6161; neighbours 1 Co at 1.80 Å, 2 Al at 1.93 Å
O ×2 at 0.3428 0.5000 0.4679; neighbours 1 Co at 1.83 Å, 2 Al at 1.83 Å
O ×2 at 0.5013 0.5000 0.1393; neighbours 1 Co at 1.89 Å, 3 Al at 1.90 Å
O ×4 at 0.9021 0.7417 0.7890; neighbours 1 Co at 1.81 Å, 2 Al at 1.90 Å
O ×4 at 0.7624 0.7432 0.6267; neighbours 1 Co at 1.81 Å, 2 Al at 1.89–1.93 Å
O ×2 at 0.9808 0.5000 0.6211; neighbours 3 Al at 1.89–1.95 Å, 1 Co at 1.95 Å
O ×2 at 0.8319 0.5000 0.9424; neighbours 2 Al at 1.87 Å
O ×2 at 0.8480 0.5000 0.4614; neighbours 1 Co at 1.85 Å, 2 Al at 1.87 Å
O ×2 at 0.6793 0.5000 0.7934; neighbours 3 Al at 1.91–1.95 Å, 1 Co at 1.92 Å
O ×4 at 0.1065 0.7474 0.9627; neighbours 2 Co at 1.82–1.90 Å, 1 Al at 1.87 Å
O ×2 at 0.3236 0.5000 0.9516; neighbours 2 Al at 1.89 Å, 2 Co at 1.91–2.03 Å
O ×2 at 0.1774 0.5000 0.7979; neighbours 1 Co at 1.81 Å, 2 Al at 1.91 Å
Volume 191.0 Å³ per formula unit, formation energy -2.050 eV/atom

### KNaMg6O7
Space group P4mm (No. 99), 15 atoms in the conventional cell
Cell: a = 4.196 Å, c = 10.812 Å
K ×1 at 0.0000 0.0000 0.9688; neighbours 5 O at 2.48–2.97 Å
Na ×1 at 0.5000 0.5000 0.0407; neighbours 4 O at 2.17 Å
Mg ×1 at 0.0000 0.0000 0.4850; neighbours 6 O at 1.96–2.27 Å
Mg ×1 at 0.5000 0.5000 0.5035; neighbours 5 O at 2.06–2.10 Å
Mg ×2 at 0.0000 0.5000 0.2610; neighbours 4 O at 1.84–2.52 Å
Mg ×2 at 0.0000 0.5000 0.6849; neighbours 5 O at 2.07–2.10 Å
O ×1 at 0.0000 0.0000 0.3035; neighbours 5 Mg at 1.96–2.15 Å
O ×1 at 0.0000 0.0000 0.6945; neighbours 5 Mg at 2.10–2.27 Å, 1 K at 2.97 Å
O ×1 at 0.5000 0.5000 0.6942; neighbours 5 Mg at 2.06–2.10 Å
O ×2 at 0.0000 0.5000 0.0904; neighbours 1 Mg at 1.84 Å, 2 Na at 2.17 Å, 2 K at 2.48 Å
O ×2 at 0.0000 0.5000 0.4937; neighbours 6 Mg at 2.07–2.52 Å
Volume 190.4 Å³ per formula unit, formation energy -2.229 eV/atom

### Li5LaO4
Space group Pbca (No. 61), 80 atoms in the conventional cell
Cell: a = 8.976 Å, b = 9.333 Å, c = 9.849 Å
Li ×8 at 0.1324 0.0671 0.1336; neighbours 4 O at 1.89–2.23 Å
Li ×8 at 0.1287 0.6297 0.8665; neighbours 4 O at 1.87–2.06 Å
Li ×8 at 0.1246 0.3869 0.4107; neighbours 4 O at 1.90–2.17 Å
Li ×8 at 0.1332 0.3512 0.1446; neighbours 4 O at 1.93–2.14 Å
Li ×8 at 0.1922 0.6305 0.4287; neighbours 3 O at 1.85–1.92 Å
La ×8 at 0.0475 0.6653 0.1607; neighbours 8 O at 2.36–3.36 Å
O ×8 at 0.9990 0.7163 0.4508; neighbours 5 Li at 1.92–2.03 Å, 2 La at 2.38–2.93 Å
O ×8 at 0.9964 0.4449 0.2675; neighbours 4 Li at 1.87–1.93 Å, 2 La at 2.36–2.73 Å
O ×8 at 0.2102 0.5192 0.0146; neighbours 5 Li at 1.85–2.14 Å, 2 La at 2.46–3.36 Å
O ×8 at 0.2746 0.7265 0.2801; neighbours 5 Li at 1.87–2.23 Å, 2 La at 2.42–2.58 Å
Volume 103.1 Å³ per formula unit, formation energy -2.408 eV/atom

### H11NF8
Space group P2_1/c (No. 14), 80 atoms in the conventional cell
Cell: a = 6.816 Å, b = 7.549 Å, c = 14.347 Å, β = 105.05 °
H ×4 at 0.5529 0.9809 0.1453; neighbours 1 N at 1.02 Å
H ×4 at 0.7352 0.1123 0.2084; neighbours 1 N at 1.02 Å
H ×4 at 0.4927 0.1675 0.1934; neighbours 1 N at 1.02 Å
H ×4 at 0.5981 0.1748 0.1001; neighbours 1 N at 1.02 Å
H ×4 at 0.8646 0.0961 0.8445; neighbours 1 F at 0.94 Å
H ×4 at 0.9399 0.4978 0.1671; neighbours 1 F at 0.97 Å
H ×4 at 0.8878 0.6626 0.5415; neighbours 1 F at 0.97 Å
H ×4 at 0.4475 0.6787 0.0586; neighbours 1 F at 0.95 Å
H ×4 at 0.2984 0.4189 0.0637; neighbours 1 F at 0.98 Å
H ×4 at 0.9905 0.3252 0.0694; neighbours 1 F at 1.01 Å
H ×4 at 0.8048 0.7966 0.7371; neighbours 1 F at 0.94 Å
N ×4 at 0.5943 0.1091 0.1618; neighbours 4 H at 1.02 Å
F ×4 at 0.7321 0.1105 0.8042; neighbours 1 H at 0.94 Å
F ×4 at 0.0841 0.0660 0.9121; neighbours 1 H at 0.97 Å
F ×4 at 0.4804 0.7921 0.0386; neighbours 1 H at 0.95 Å
F ×4 at 0.4149 0.4917 0.0959; neighbours 1 H at 0.98 Å
F ×4 at 0.1327 0.3074 0.0240
F ×4 at 0.8835 0.3469 0.1055; neighbours 1 H at 1.01 Å
F ×4 at 0.9823 0.5999 0.2084; neighbours 1 H at 0.97 Å
F ×4 at 0.7066 0.7750 0.2544; neighbours 1 H at 0.94 Å
Volume 178.2 Å³ per formula unit, formation energy -1.473 eV/atom

### Ca4Al
Space group P-1 (No. 2), 10 atoms in the conventional cell
Cell: a = 6.421 Å, b = 7.329 Å, c = 8.595 Å, α = 86.82 °, β = 77.26 °, γ = 69.06 °
Ca ×2 at 0.3203 0.2587 0.9397; neighbours 1 Al at 3.21 Å, 11 Ca at 3.71–4.32 Å
Ca ×2 at 0.1496 0.6089 0.2926; neighbours 3 Al at 3.23–3.41 Å, 9 Ca at 3.62–4.34 Å
Ca ×2 at 0.7644 0.2234 0.2025; neighbours 2 Al at 3.29–3.49 Å, 9 Ca at 3.74–4.34 Å
Ca ×2 at 0.2683 0.0647 0.3935; neighbours 2 Al at 3.25–3.27 Å, 10 Ca at 3.62–4.06 Å
Al ×2 at 0.6052 0.6194 0.4275; neighbours 1 Al at 2.67 Å, 8 Ca at 3.21–3.49 Å
Volume 184.2 Å³ per formula unit, formation energy -0.049 eV/atom

---

Relaxed crystal structures (±1.2 kcal/mol per atom)

### Ca5Re2N6
Space group C2 (No. 5), 52 atoms in the conventional cell
Cell: a = 10.042 Å, b = 6.641 Å, c = 12.435 Å, β = 102.00 °
Ca ×2 at 0.5000 0.8457 0.0000
Ca ×2 at 0.5000 0.1175 0.5000
Ca ×4 at 0.5566 0.2300 0.2501
Ca ×4 at 0.4463 0.7546 0.2546
Ca ×4 at 0.1614 0.8864 0.9625
Ca ×4 at 0.8389 0.1015 0.5299
Re ×4 at 0.7657 0.0829 0.8129
Re ×4 at 0.2249 0.8965 0.6985
N ×4 at 0.6344 0.0221 0.8961
N ×4 at 0.3595 0.9450 0.6112
N ×4 at 0.2615 0.0595 0.8162
N ×4 at 0.6960 0.0674 0.6557
N ×4 at 0.9463 0.0211 0.8760
N ×4 at 0.5424 0.4514 0.6249
Volume 202.8 Å³ per formula unit, formation energy −217 kcal/mol

### Pr2Fe16Al
Space group R3m (No. 160), 57 atoms in the conventional cell
Cell: a = 8.558 Å, c = 12.585 Å
Pr ×3 at 0.0000 0.0000 0.3422
Pr ×3 at 0.0000 0.0000 0.6544
Al ×3 at 0.0000 0.0000 0.9046
Fe ×18 at 0.6224 0.9554 0.6666
Fe ×9 at 0.1667 0.8333 0.8332
Fe ×9 at 0.1678 0.8322 0.4897
Fe ×9 at 0.8317 0.1683 0.5102
Fe ×3 at 0.0000 0.0000 0.1000
Volume 266.1 Å³ per formula unit, formation energy 5 kcal/mol
Same arrangement of atoms: Pr2Co16Cu, Sm2VCo16, Sm2TiCo16, La2TiCo16

### Al2Te3
Space group R3 (No. 146), 30 atoms in the conventional cell
Cell: a = 7.183 Å, c = 20.720 Å
Al ×9 at 0.9894 0.3244 0.5096
Al ×3 at 0.0000 0.0000 0.6451
Te ×9 at 0.0031 0.3553 0.6301
Te ×3 at 0.3333 0.6667 0.4524
Te ×3 at 0.0000 0.0000 0.4510
Te ×3 at 0.6667 0.3333 0.4488
Volume 154.3 Å³ per formula unit, formation energy −59 kcal/mol
Same arrangement of atoms: Al2Se3